Crystal structure (calculated, ±0.7 kcal/mol per atom)

### BaCuMnAlO5
Space group Cm (No. 8), 18 atoms in the conventional cell
Cell: a = 5.507 Å, b = 5.294 Å, c = 7.344 Å, β = 98.64 °
Ba ×2 at 0.0130 0.5000 0.9875
Mn ×2 at 0.4405 0.5000 0.6798
Al ×2 at 0.9991 0.5000 0.4563
Cu ×2 at 0.5599 0.5000 0.2592
O ×4 at 0.1563 0.2690 0.6278
O ×4 at 0.8364 0.7361 0.3015
O ×2 at 0.5009 0.5000 0.9488
Volume 105.8 Å³ per formula unit, formation energy −455 kcal/mol


Crystal structure (±0.03 eV/atom)

BaCuNiAlO5
Space group Cm (No. 8), 18 atoms in the conventional cell
Cell: a = 5.481 Å, b = 5.267 Å, c = 7.181 Å, β = 99.21 °
Ba ×2 at 0.4967 0.5000 0.0284; neighbours 12 O at 2.64–3.15 Å
Al ×2 at 0.5039 0.5000 0.5344; neighbours 4 O at 1.85 Å
Cu ×2 at 0.9414 0.5000 0.7428; neighbours 5 O at 1.91–2.17 Å
Ni ×2 at 0.0578 0.5000 0.3178; neighbours 5 O at 1.91–1.94 Å
O ×4 at 0.8343 0.7658 0.3683; neighbours 1 Al at 1.86 Å, 2 Ni at 1.93 Å, 2 Ba at 2.99–3.15 Å
O ×4 at 0.1645 0.2334 0.7026; neighbours 1 Al at 1.85 Å, 2 Cu at 1.91–1.94 Å, 2 Ba at 2.92–3.07 Å
O ×2 at 0.0023 0.5000 0.0482; neighbours 1 Ni at 1.91 Å, 1 Cu at 2.17 Å, 4 Ba at 2.64–2.75 Å
Volume 102.3 Å³ per formula unit, formation energy -1.887 eV/atom